Crystal structure (calculated, ±0.7 kcal/mol per atom)

### Nd13B4O26
Space group P2_1/c (No. 14), 86 atoms in the conventional cell
Cell: a = 6.699 Å, b = 12.572 Å, c = 14.118 Å, β = 99.84 °
Nd ×2 at 0.0000 0.5000 0.5000
Nd ×4 at 0.5118 0.6108 0.5853
Nd ×4 at 0.1440 0.6917 0.9690
Nd ×4 at 0.6709 0.8852 0.5564
Nd ×4 at 0.6214 0.8019 0.8362
Nd ×4 at 0.2324 0.0008 0.6683
Nd ×4 at 0.0516 0.7152 0.7001
B ×4 at 0.1398 0.9043 0.8356
B ×4 at 0.3210 0.5534 0.7888
O ×4 at 0.0113 0.3482 0.6337
O ×4 at 0.1615 0.0128 0.8485
O ×4 at 0.2695 0.8512 0.7858
O ×4 at 0.4246 0.6354 0.7547
O ×4 at 0.5995 0.9527 0.7112
O ×4 at 0.1428 0.5751 0.8235
O ×4 at 0.1576 0.6555 0.5675
O ×4 at 0.3433 0.0532 0.0507
O ×4 at 0.7178 0.7401 0.6748
O ×4 at 0.0213 0.8658 0.6051
O ×4 at 0.4736 0.7506 0.9762
O ×4 at 0.1951 0.1573 0.5905
O ×4 at 0.3338 0.9543 0.5304
Volume 585.8 Å³ per formula unit, formation energy -3519 kcal/mol

* * *

Crystal structure (±3 kJ/mol per atom)

FeRhO3
Space group Amm2 (No. 38), 10 atoms in the conventional cell
Cell: a = 3.165 Å, b = 3.999 Å, c = 9.394 Å
Fe ×2; neighbours 5 O at 1.82–2.03 Å
Rh ×2; neighbours 6 O at 2.02–2.05 Å
O ×2; neighbours 1 Fe at 1.82 Å, 2 Rh at 2.02 Å
O ×2; neighbours 2 Fe at 2.03 Å, 2 Rh at 2.05 Å
O ×2; neighbours 2 Fe at 1.97 Å, 2 Rh at 2.05 Å
Volume 59.5 Å³ per formula unit, formation energy -546 kJ/mol